Crystal structure (calculated, ±0.03 eV per atom)

### Sn5BF13
Space group P2_1/c (No. 14), 76 atoms in the conventional cell
Cell: a = 13.479 Å, b = 7.633 Å, c = 13.979 Å, β = 118.91 °
Sn ×4 at 0.4485 0.5994 0.6553; neighbours 5 F at 2.05–2.77 Å
Sn ×4 at 0.6276 0.9091 0.5100; neighbours 5 F at 2.13–2.68 Å
Sn ×4 at 0.2675 0.9164 0.8203; neighbours 4 F at 2.13–2.40 Å
Sn ×4 at 0.1227 0.6693 0.0072; neighbours 3 F at 2.06–2.11 Å
Sn ×4 at 0.7922 0.8816 0.8191; neighbours 4 F at 2.10–2.29 Å
B ×4 at 0.9318 0.6888 0.6377; neighbours 4 F at 1.39–1.41 Å
F ×4 at 0.7989 0.5063 0.8656; neighbours 2 Sn at 2.06–2.40 Å
F ×4 at 0.6980 0.6884 0.6796; neighbours 3 Sn at 2.13–2.68 Å
F ×4 at 0.6387 0.8707 0.8230; neighbours 2 Sn at 2.10–2.21 Å
F ×4 at 0.6215 0.4867 0.5027; neighbours 2 Sn at 2.05–2.25 Å
F ×4 at 0.4828 0.8641 0.5417; neighbours 3 Sn at 2.17–2.74 Å
F ×4 at 0.4257 0.9016 0.8218; neighbours 2 Sn at 2.13–2.18 Å
F ×4 at 0.3047 0.5221 0.8314; neighbours 2 Sn at 2.13–2.15 Å
F ×4 at 0.2656 0.6480 0.9905; neighbours 2 Sn at 2.06–2.32 Å
F ×4 at 0.2335 0.6545 0.6283; neighbours 3 Sn at 2.11–2.77 Å
F ×4 at 0.8699 0.5554 0.5639; neighbours 1 B at 1.40 Å
F ×4 at 0.8759 0.8491 0.5968; neighbours 1 B at 1.41 Å
F ×4 at 0.0401 0.6974 0.6481; neighbours 1 B at 1.40 Å
F ×4 at 0.9387 0.6546 0.7382; neighbours 1 B at 1.39 Å
Volume 314.7 Å³ per formula unit, formation energy -48.24 eV per formula unit